## Crystal structures (computed, ±3 kJ/mol per atom)

### Li3Cr3VO8
Space group P1 (No. 1), 30 atoms in the conventional cell
Cell: a = 5.090 Å, b = 7.639 Å, c = 7.671 Å, α = 81.58 °, β = 70.64 °, γ = 84.09 °
Li ×1; neighbours 6 O at 2.07–2.16 Å
Li ×1; neighbours 6 O at 2.06–2.25 Å
Li ×1; neighbours 6 O at 2.03–2.23 Å
Li ×1; neighbours 6 O at 2.05–2.22 Å
Li ×1; neighbours 6 O at 2.09–2.23 Å
Li ×1; neighbours 6 O at 2.08–2.17 Å
V ×1; neighbours 6 O at 1.85–2.03 Å
V ×1; neighbours 6 O at 1.86–2.05 Å
Cr ×1; neighbours 6 O at 1.96–2.00 Å
Cr ×1; neighbours 6 O at 1.96–2.05 Å
Cr ×1; neighbours 6 O at 1.96–2.02 Å
Cr ×1; neighbours 6 O at 1.95–2.02 Å
Cr ×1; neighbours 6 O at 1.96–2.01 Å
Cr ×1; neighbours 6 O at 1.94–2.03 Å
O ×1; neighbours 3 Cr at 1.96–2.01 Å, 3 Li at 2.08–2.16 Å
O ×1; neighbours 3 Cr at 1.96–1.97 Å, 2 Li at 2.06–2.12 Å
O ×1; neighbours 3 Cr at 1.96–1.99 Å, 2 Li at 2.03–2.12 Å
O ×1; neighbours 1 V at 1.92 Å, 2 Cr at 1.97 Å, 2 Li at 2.05–2.22 Å
O ×1; neighbours 2 Cr at 1.95 Å, 1 V at 1.96 Å, 2 Li at 2.07–2.23 Å
O ×1; neighbours 2 Cr at 1.98–2.00 Å, 1 V at 2.03 Å, 3 Li at 2.09–2.15 Å
O ×1; neighbours 2 V at 1.92–2.05 Å, 1 Cr at 2.00 Å, 2 Li at 2.10–2.21 Å
O ×1; neighbours 3 Cr at 1.99 Å, 3 Li at 2.10–2.15 Å
O ×1; neighbours 1 V at 1.88 Å, 2 Cr at 2.01 Å, 2 Li at 2.08 Å
O ×1; neighbours 1 V at 1.86 Å, 2 Cr at 1.99–2.02 Å, 2 Li at 2.22–2.25 Å
O ×1; neighbours 1 V at 1.85 Å, 2 Cr at 2.00–2.05 Å, 2 Li at 2.15–2.17 Å
O ×1; neighbours 1 V at 1.93 Å, 2 Cr at 1.99 Å, 2 Li at 2.12–2.15 Å
O ×1; neighbours 3 Cr at 1.94–1.98 Å, 2 Li at 2.03–2.20 Å
O ×1; neighbours 2 V at 1.99–2.00 Å, 1 Cr at 2.03 Å, 3 Li at 2.10–2.23 Å
O ×1; neighbours 3 Cr at 1.94–1.97 Å, 2 Li at 2.09 Å
O ×1; neighbours 1 V at 1.93 Å, 2 Cr at 1.96–2.00 Å, 2 Li at 2.08–2.12 Å
Volume 138.9 Å³ per formula unit, formation energy -3464 kJ/mol

### LiFeP4O12
Space group C2/c (No. 15), 72 atoms in the conventional cell
Cell: a = 11.632 Å, b = 8.245 Å, c = 9.790 Å, β = 118.16 °
Li ×4; neighbours 6 O at 1.89–2.37 Å
Fe ×4; neighbours 6 O at 1.98–2.02 Å
P ×8; neighbours 4 O at 1.45–1.61 Å
P ×8; neighbours 4 O at 1.48–1.58 Å
O ×8; neighbours 2 P at 1.58–1.61 Å
O ×8; neighbours 1 P at 1.48 Å, 1 Fe at 1.99 Å
O ×8; neighbours 1 P at 1.51 Å, 1 Fe at 1.98 Å, 1 Li at 2.37 Å
O ×8; neighbours 1 P at 1.45 Å, 1 Li at 1.89 Å
O ×8; neighbours 1 P at 1.50 Å, 1 Fe at 2.02 Å, 1 Li at 2.26 Å
O ×8; neighbours 2 P at 1.58 Å
Volume 206.9 Å³ per formula unit, formation energy -4149 kJ/mol

* * *

## Crystal structures (±0.03 eV per atom)

### Sr2FeTaO6
Space group P2_1/c (No. 14), 20 atoms in the conventional cell
Cell: a = 5.603 Å, b = 5.582 Å, c = 9.679 Å, β = 125.38 °
Sr ×4 at 0.7516 0.4900 0.7497
Ta ×2 at 0.0000 0.0000 0.0000
Fe ×2 at 0.5000 0.0000 0.5000
O ×4 at 0.7056 0.4963 0.2519
O ×4 at 0.7926 0.2349 0.5239
O ×4 at 0.7593 0.7684 0.0238
Volume 123.4 Å³ per formula unit, formation energy -30.04 eV per formula unit

### BaMg6SnO8
Space group P4mm (No. 99), 16 atoms in the conventional cell
Cell: a = 4.188 Å, c = 11.184 Å
Ba ×1 at 0.0000 0.0000 0.9549
Mg ×1 at 0.5000 0.5000 0.4776
Mg ×1 at 0.0000 0.0000 0.4762
Mg ×2 at 0.5000 0.0000 0.2844
Mg ×2 at 0.5000 0.0000 0.6644
Sn ×1 at 0.5000 0.5000 0.0753
O ×1 at 0.5000 0.5000 0.2811
O ×1 at 0.5000 0.5000 0.6703
O ×1 at 0.0000 0.0000 0.3029
O ×1 at 0.0000 0.0000 0.6887
O ×2 at 0.5000 0.0000 0.1036
O ×2 at 0.5000 0.0000 0.4841
Volume 196.2 Å³ per formula unit, formation energy -43.47 eV per formula unit
Same arrangement of atoms: BaMg6AlO8

### Ag2MgMn2O6
Space group P1 (No. 1), 11 atoms in the conventional cell
Cell: a = 5.024 Å, b = 5.402 Å, c = 5.608 Å, α = 89.43 °, β = 67.34 °, γ = 67.78 °
Mg ×1 at 0.8158 0.6853 0.5652
Mn ×1 at 0.6350 0.6593 0.0926
Mn ×1 at 0.3028 0.3647 0.0044
Ag ×1 at 0.9724 0.9974 0.0702
Ag ×1 at 0.1185 0.1200 0.5663
O ×1 at 0.5982 0.8997 0.3472
O ×1 at 0.6717 0.4193 0.8126
O ×1 at 0.0303 0.6444 0.8513
O ×1 at 0.8933 0.3846 0.2284
O ×1 at 0.2577 0.6151 0.2797
O ×1 at 0.4667 0.9602 0.9113
Volume 128.4 Å³ per formula unit, formation energy -15.90 eV per formula unit

### BaNb4O11
Space group P2_1 (No. 4), 32 atoms in the conventional cell
Cell: a = 6.156 Å, b = 12.412 Å, c = 6.395 Å, β = 118.47 °
Ba ×2 at 0.1613 0.7486 0.8247
Nb ×2 at 0.8315 0.7597 0.1687
Nb ×2 at 0.4950 0.5037 0.1584
Nb ×2 at 0.8339 0.5031 0.8479
Nb ×2 at 0.1186 0.5043 0.4991
O ×2 at 0.8315 0.0310 0.1637
O ×2 at 0.1660 0.9663 0.8343
O ×2 at 0.4955 0.5014 0.7249
O ×2 at 0.2760 0.4965 0.2782
O ×2 at 0.7703 0.4986 0.5022
O ×2 at 0.0744 0.8456 0.1403
O ×2 at 0.8580 0.8432 0.4282
O ×2 at 0.5729 0.8467 0.9402
O ×2 at 0.9320 0.1505 0.5732
O ×2 at 0.1343 0.1495 0.0566
O ×2 at 0.4341 0.1514 0.8555
Volume 214.7 Å³ per formula unit, formation energy -47.43 eV per formula unit